Relaxed crystal structures (computed, ±0.05 eV/atom)

### Ni5ZrB2O10
Space group Pmc2_1 (No. 26), 36 atoms in the conventional cell
Cell: a = 3.102 Å, b = 9.188 Å, c = 12.325 Å
Zr ×2 at 0.0000 0.5113 0.6163
Ni ×2 at 0.5000 0.7684 0.2189
Ni ×2 at 0.5000 0.7621 0.7862
Ni ×2 at 0.5000 0.7648 0.4954
Ni ×2 at 0.0000 0.2366 0.4960
Ni ×2 at 0.0000 0.9884 0.3848
B ×2 at 0.0000 0.0287 0.1403
B ×2 at 0.0000 0.4753 0.8599
O ×2 at 0.0000 0.8769 0.1405
O ×2 at 0.0000 0.6237 0.8558
O ×2 at 0.0000 0.8958 0.5434
O ×2 at 0.0000 0.6002 0.4573
O ×2 at 0.5000 0.8588 0.3564
O ×2 at 0.5000 0.6492 0.6453
O ×2 at 0.0000 0.1021 0.2377
O ×2 at 0.0000 0.3955 0.7642
O ×2 at 0.5000 0.1391 0.4254
O ×2 at 0.5000 0.3671 0.5762
Volume 175.7 Å³ per formula unit, formation energy −2.043 eV/atom

---

### PrNiB4
Space group I4/mmm (No. 139), 48 atoms in the conventional cell
Cell: a = 7.645 Å, c = 8.619 Å
Pr ×4 at 0.0000 0.0000 0.2029
Pr ×4 at 0.5000 0.0000 0.7500
Ni ×8 at 0.7735 0.0000 0.5000
B ×16 at 0.2768 0.1123 0.0000
B ×16 at 0.7651 0.7651 0.6516
Volume 63.0 Å³ per formula unit, formation energy −0.584 eV/atom

---

### Pr3Ni13B2
Space group P6/mmm (No. 191), 18 atoms in the conventional cell
Cell: a = 5.008 Å, c = 10.910 Å
Pr ×1 at 0.0000 0.0000 0.0000
Pr ×2 at 0.0000 0.0000 0.6710
Ni ×3 at 0.5000 0.5000 0.5000
Ni ×4 at 0.6667 0.3333 0.6817
Ni ×6 at 0.5000 0.5000 0.8675
B ×2 at 0.6667 0.3333 0.0000
Volume 236.9 Å³ per formula unit, formation energy −0.380 eV/atom

---

### Pr2Ni5B4
Space group C2/m (No. 12), 22 atoms in the conventional cell
Cell: a = 9.757 Å, b = 5.081 Å, c = 6.738 Å, β = 125.23 °
Pr ×4 at 0.7730 0.5000 0.3509
Ni ×8 at 0.9238 0.7485 0.1279
Ni ×2 at 0.0000 0.0000 0.5000
B ×4 at 0.7775 0.0000 0.1622
B ×4 at 0.4021 0.0000 0.8598
Volume 136.4 Å³ per formula unit, formation energy −0.481 eV/atom